Reaction energies between solids at 0 K (computed, from a machine-learned potential)

2 Ag3N + 3 ZnBr2 -> 6 AgBr + Zn3N2
Formation energies (eV): Ag3N 3.3027; ZnBr2 -3.3207; AgBr -0.9735; Zn3N2 -0.2394.
ΔE = 6×(-0.9735) + 1×(-0.2394) − 2×(3.3027) − 3×(-3.3207) ≈ -2.72 ± 0.6 eV

AlBr3 + LuF3 -> AlF3 + LuBr3
Formation energies (eV): AlBr3 -5.15; LuF3 -17.45; AlF3 -15.70; LuBr3 -7.96.
ΔE = 1×(-15.70) + 1×(-7.96) − 1×(-5.15) − 1×(-17.45) = -1.06 ± 0.06 eV

Cs2S + 2 AgBr -> 2 CsBr + Ag2S
Formation energies (eV): Cs2S -3.743; AgBr -0.974; CsBr -4.146; Ag2S -0.309.
ΔE = 2×(-4.146) + 1×(-0.309) − 1×(-3.743) − 2×(-0.974) ≈ -2.91 ± 0.16 eV

KI + CsBr -> KBr + CsI
Formation energies (eV): KI -3.407; CsBr -4.146; KBr -4.010; CsI -3.609.
ΔE = 1×(-4.010) + 1×(-3.609) − 1×(-3.407) − 1×(-4.146) ≈ -0.07 ± 0.03 eV